# Relaxed crystal structures (calculated, from a machine-learned potential, ±6 kJ/mol per atom)

### NaV2O5
Space group Pmn2_1 (No. 31), 16 atoms in the conventional cell
Cell: a = 3.673 Å, b = 5.803 Å, c = 10.300 Å
Na ×2; neighbours 6 O at 2.38–2.75 Å
V ×2; neighbours 5 O at 1.62–1.96 Å
V ×2; neighbours 5 O at 1.60–1.97 Å
O ×2; neighbours 1 V at 1.60 Å, 1 Na at 2.38 Å
O ×2; neighbours 3 V at 1.93–1.97 Å, 1 Na at 2.75 Å
O ×2; neighbours 2 V at 1.76–1.90 Å, 2 Na at 2.42 Å
O ×2; neighbours 1 V at 1.62 Å, 2 Na at 2.41 Å
O ×2; neighbours 3 V at 1.90–1.96 Å
Volume 109.8 Å³ per formula unit, formation energy -1860 kJ/mol

### NpN
Space group F-43m (No. 216), 8 atoms in the conventional cell
Cell: a = 5.300 Å
Np ×4; neighbours 4 N at 2.29 Å
N ×4; neighbours 4 Np at 2.29 Å
Volume 37.2 Å³ per formula unit, formation energy -224 kJ/mol
Same arrangement of atoms: MnSb, CoO, GeC, InSb